Bond lengths by coordination number (computed)

Tb–Cl: neighbours 6; average length, median 2.62 Å; average length, middle 80% 2.61–2.63 Å; crystals 25; example K2TbAuCl6. Tb–Cl: neighbours 7; average length, median 2.72 Å; average length, middle 80% 2.69–2.74 Å; crystals 6; example NaTbCl4.

---

bond      neighbours  average length, median (Å)  average length, middle 80% (Å)  crystals  example
Tb(IV)–O  6           2.15                        2.14–2.20                       29        Ba2TbHfO6

---

Th–S: neighbours 6; average length, median 2.84 Å; average length, middle 80% 2.77–2.85 Å; crystals 9; example ThUS2. Th–S: neighbours 8; average length, median 2.90 Å; average length, middle 80% 2.85–2.92 Å; crystals 15; example BaTh2S5. Th–S: neighbours 9; average length, median 3.01 Å; average length, middle 80% 2.92–3.05 Å; crystals 4; example Cs2ThP3S9.

---

bond,neighbours,"average length, median (Å)","average length, middle 80% (Å)",crystals,example
V(V)–N,4,1.82,1.80–1.87,20,Ca5VN5

---

| bond | neighbours | average length, median (Å) | average length, middle 80% (Å) | crystals | example |
| --- | --- | --- | --- | --- | --- |
| Y(III)–F | 6 | 2.15 | 2.13–2.17 | 27 | K2LiYF6 |
| Y(III)–F | 7 | 2.23 | 2.21–2.28 | 8 | Ba2YF7 |
| Y(III)–F | 8 | 2.27 | 2.25–2.30 | 25 | YZrF7 |
| Y(III)–F | 9 | 2.34 | 2.31–2.40 | 8 | Ba4Y3F17 |

---

bond,neighbours,"average length, median (Å)","average length, middle 80% (Å)",crystals,example
Y(III)–Br,6,2.76,2.74–2.79,30,Na3YBr6
Y(III)–Br,7,2.90,2.82–2.96,6,Ba3Y2Br12